# Crystal structures (computed, ±0.05 eV/atom)

Mg3Mn3B2O10
Space group P2_1/m (No. 11), 36 atoms in the conventional cell
Cell: a = 5.419 Å, b = 5.900 Å, c = 10.849 Å, β = 96.42 °
Mg ×2 at 0.0000 0.0000 0.5000
Mg ×2 at 0.2057 0.2500 0.2733
Mg ×2 at 0.4969 0.2500 0.0021
Mn ×2 at 0.2041 0.7500 0.2682
Mn ×2 at 0.5000 0.5000 0.5000
Mn ×2 at 0.0000 0.5000 0.0000
B ×4 at 0.7000 0.0035 0.2387
O ×2 at 0.8205 0.2500 0.9181
O ×4 at 0.5109 0.5066 0.6998
O ×4 at 0.9339 0.4936 0.3058
O ×2 at 0.2597 0.7500 0.4769
O ×2 at 0.2590 0.2500 0.4749
O ×4 at 0.3250 0.0015 0.8884
O ×2 at 0.8243 0.7500 0.9112
Volume 172.3 Å³ per formula unit, formation energy -2.651 eV/atom

KNaH12CO9
Space group P2_1/c (No. 14), 96 atoms in the conventional cell
Cell: a = 8.542 Å, b = 11.602 Å, c = 11.212 Å, β = 124.64 °
K ×4 at 0.4799 0.5914 0.3387
Na ×4 at 0.3128 0.5885 0.8828
H ×4 at 0.1134 0.6004 0.0385
H ×4 at 0.1822 0.4790 0.0332
H ×4 at 0.8313 0.5648 0.6559
H ×4 at 0.7195 0.6466 0.6932
H ×4 at 0.1230 0.7963 0.8619
H ×4 at 0.0845 0.7946 0.7094
H ×4 at 0.3300 0.3427 0.8383
H ×4 at 0.2788 0.3561 0.9498
H ×4 at 0.2923 0.6589 0.6319
H ×4 at 0.5119 0.6701 0.7473
H ×4 at 0.0324 0.5805 0.5949
H ×4 at 0.0292 0.4505 0.6275
C ×4 at 0.8795 0.7491 0.4314
O ×4 at 0.9089 0.8303 0.5203
O ×4 at 0.7159 0.7380 0.3110
O ×4 at 0.0166 0.6795 0.4646
O ×4 at 0.2188 0.5599 0.0464
O ×4 at 0.7044 0.5839 0.6304
O ×4 at 0.1826 0.7792 0.8115
O ×4 at 0.3693 0.3815 0.9287
O ×4 at 0.4018 0.6207 0.7137
O ×4 at 0.0347 0.5283 0.6639
Volume 228.5 Å³ per formula unit, formation energy -1.343 eV/atom

LiCoPO4
Space group P2_1/c (No. 14), 56 atoms in the conventional cell
Cell: a = 5.563 Å, b = 10.716 Å, c = 9.757 Å, β = 91.27 °
Li ×4 at 0.4599 0.8789 0.0617
Li ×4 at 0.0199 0.3413 0.3267
Co ×4 at 0.3769 0.1008 0.2692
Co ×4 at 0.1619 0.6270 0.0140
P ×4 at 0.3665 0.3600 0.0947
P ×4 at 0.1326 0.6069 0.3481
O ×4 at 0.4183 0.2059 0.4585
O ×4 at 0.4043 0.9370 0.3727
O ×4 at 0.3119 0.2721 0.2114
O ×4 at 0.3699 0.5314 0.3686
O ×4 at 0.1455 0.4442 0.0780
O ×4 at 0.1574 0.6855 0.2166
O ×4 at 0.1136 0.6904 0.4757
O ×4 at 0.0853 0.0201 0.1661
Volume 72.7 Å³ per formula unit, formation energy -2.273 eV/atom

BeErO3
Space group Cmm2 (No. 35), 10 atoms in the conventional cell
Cell: a = 4.324 Å, b = 5.037 Å, c = 4.471 Å
Er ×2 at 0.0000 0.5000 0.9060
Be ×2 at 0.0000 0.0000 0.4238
O ×2 at 0.0000 0.0000 0.0657
O ×4 at 0.2500 0.7500 0.5522
Volume 48.7 Å³ per formula unit, formation energy -2.870 eV/atom

V6O5F19
Space group P1 (No. 1), 30 atoms in the conventional cell
Cell: a = 5.690 Å, b = 5.710 Å, c = 12.166 Å, α = 88.56 °, β = 76.49 °, γ = 83.67 °
V ×1 at 0.9451 0.9496 0.9986
V ×1 at 0.1208 0.4602 0.6682
V ×1 at 0.4247 0.0369 0.3328
V ×1 at 0.4461 0.4498 0.9990
V ×1 at 0.6038 0.9449 0.6688
V ×1 at 0.9315 0.5234 0.3326
O ×1 at 0.6151 0.2159 0.3328
O ×1 at 0.1417 0.3142 0.3321
O ×1 at 0.2603 0.2668 0.0000
O ×1 at 0.7600 0.7667 0.9981
O ×1 at 0.4163 0.7623 0.6692
F ×1 at 0.7305 0.2369 0.0022
F ×1 at 0.6013 0.7583 0.3334
F ×1 at 0.0702 0.0137 0.8582
F ×1 at 0.2418 0.5198 0.5287
F ×1 at 0.4012 0.0193 0.1931
F ×1 at 0.1055 0.5125 0.8083
F ×1 at 0.2591 0.0218 0.4720
F ×1 at 0.4294 0.5169 0.1393
F ×1 at 0.9161 0.2530 0.6669
F ×1 at 0.8815 0.7265 0.6701
F ×1 at 0.0803 0.7713 0.3332
F ×1 at 0.5771 0.5040 0.8582
F ×1 at 0.7341 0.9957 0.5276
F ×1 at 0.8949 0.4967 0.1964
F ×1 at 0.5908 0.0043 0.8097
F ×1 at 0.7606 0.4946 0.4688
F ×1 at 0.9361 0.0017 0.1396
F ×1 at 0.3926 0.2272 0.6666
F ×1 at 0.2314 0.7351 0.9957
Volume 382.0 Å³ per formula unit, formation energy -2.662 eV/atom

FeNb2O6
Space group P2_1/c (No. 14), 36 atoms in the conventional cell
Cell: a = 5.685 Å, b = 5.217 Å, c = 15.647 Å, β = 110.07 °
Nb ×4 at 0.0050 0.5381 0.8356
Nb ×4 at 0.6593 0.4590 0.3346
Fe ×4 at 0.6573 0.7621 0.5010
O ×4 at 0.7980 0.7243 0.8992
O ×4 at 0.6939 0.3876 0.0828
O ×4 at 0.5134 0.3900 0.4166
O ×4 at 0.6206 0.3674 0.7597
O ×4 at 0.1034 0.1327 0.2403
O ×4 at 0.0152 0.7756 0.1019
Volume 109.0 Å³ per formula unit, formation energy -2.535 eV/atom